# MgM2Al, M = La, Ce, Pr, Nd, Sm, Dy and Tm, space group Fm-3m (No. 225) (computed, from a machine-learned potential, ±0.05 eV per atom)

compound  a (Å)  shortest distance from M (Å)  formation energy (eV per formula unit)
MgLa2Al   7.701  3.33                          −1.16
MgCe2Al   7.578  3.28                          −1.11
MgPr2Al   7.531  3.26                          −1.21
MgNd2Al   7.491  3.24                          −1.22
MgSm2Al   7.421  3.21                          −1.21
MgDy2Al   7.284  3.15                          −1.26
MgTm2Al   7.208  3.12                          −1.19

---

# Mg14LAl, L = Cr, Mo and W, space group Amm2 (No. 38)

- Mg14CrAl: a 10.157 Å, b 6.243 Å, c 10.863 Å, volume per formula unit 344.4 Å³, L–Mg distance 3.02 Å, energy of formation 0.99 eV per formula unit
- Mg14MoAl: a 10.113 Å, b 6.129 Å, c 10.825 Å, volume per formula unit 335.5 Å³, L–Mg distance 2.96 Å, energy of formation 1.58 eV per formula unit
- Mg14WAl: a 10.152 Å, b 6.089 Å, c 10.822 Å, volume per formula unit 334.5 Å³, L–Mg distance 2.97 Å, energy of formation 2.31 eV per formula unit